# Relaxed crystal structures (computed, from a machine-learned potential, ±0.07 eV per atom)

### NpPt2Cd
Space group Fm-3m (No. 225), 16 atoms in the conventional cell
Cell: a = 6.744 Å
Np ×4 at 0.5000 0.0000 0.0000; neighbours 8 Pt at 2.92 Å, 6 Cd at 3.37 Å
Cd ×4 at 0.0000 0.0000 0.0000; neighbours 8 Pt at 2.92 Å, 6 Np at 3.37 Å
Pt ×8 at 0.2500 0.7500 0.2500; neighbours 4 Cd at 2.92 Å, 4 Np at 2.92 Å, 6 Pt at 3.37 Å
Volume 76.7 Å³ per formula unit, formation energy -2.28 eV per formula unit

---

### CdO2
Space group Cm (No. 8), 12 atoms in the conventional cell
Cell: a = 6.106 Å, b = 12.011 Å, c = 4.298 Å, β = 134.62 °
Cd ×4 at 0.0741 0.7594 0.0061; neighbours 4 O at 2.19–2.21 Å
O ×2 at 0.1387 0.0000 0.6939; neighbours 1 O at 1.21 Å
O ×2 at 0.4877 0.5000 0.3075; neighbours 1 O at 1.21 Å
O ×4 at 0.0742 0.7149 0.5061; neighbours 4 Cd at 2.19–2.21 Å
Volume 56.1 Å³ per formula unit, formation energy -1.82 eV per formula unit